# Crystal structures (calculated, from a machine-learned potential, ±0.05 eV/atom)

### RbCrO3F
Space group P2_12_12_1 (No. 19), 24 atoms in the conventional cell
Cell: a = 6.861 Å, b = 7.444 Å, c = 7.802 Å
Rb ×4 at 0.7758 0.9088 0.6291
Cr ×4 at 0.7384 0.4054 0.6193
O ×4 at 0.7072 0.2757 0.4564
O ×4 at 0.7798 0.2869 0.7875
O ×4 at 0.5504 0.5323 0.6476
F ×4 at 0.4447 0.9533 0.4132
Volume 99.6 Å³ per formula unit, formation energy -2.101 eV/atom

### RbCrP2O7
Space group P2_1/c (No. 14), 44 atoms in the conventional cell
Cell: a = 7.429 Å, b = 9.865 Å, c = 8.207 Å, β = 106.05 °
Rb ×4 at 0.1842 0.3142 0.5508
Cr ×4 at 0.7632 0.3996 0.7387
P ×4 at 0.1318 0.5957 0.8328
P ×4 at 0.4352 0.6335 0.6892
O ×4 at 0.5549 0.2822 0.7591
O ×4 at 0.9926 0.4970 0.7248
O ×4 at 0.6317 0.5765 0.7327
O ×4 at 0.9134 0.2367 0.7424
O ×4 at 0.6814 0.3957 0.4885
O ×4 at 0.3323 0.5541 0.8103
O ×4 at 0.1455 0.5894 0.0170
Volume 144.5 Å³ per formula unit, formation energy -2.578 eV/atom

### Tm2SeO2
Space group P-3m1 (No. 164), 5 atoms in the conventional cell
Cell: a = 3.767 Å, c = 6.689 Å
Tm ×2 at 0.3333 0.6667 0.2900
Se ×1 at 0.0000 0.0000 0.0000
O ×2 at 0.3333 0.6667 0.6260
Volume 82.2 Å³ per formula unit, formation energy -3.432 eV/atom

### EuIr3Ge7
Space group R-3c (No. 167), 66 atoms in the conventional cell
Cell: a = 7.853 Å, c = 20.695 Å
Eu ×6 at 0.3333 0.6667 0.1667
Ge ×36 at 0.1228 0.6528 0.3027
Ge ×6 at 0.6667 0.3333 0.0833
Ir ×18 at 0.6667 0.0166 0.0833
Volume 184.2 Å³ per formula unit, formation energy -0.454 eV/atom

### LiAlVO4
Space group P4_322 (No. 95), 28 atoms in the conventional cell
Cell: a = 5.712 Å, c = 8.014 Å
Li ×4 at 0.0000 0.2294 0.0000
Al ×4 at 0.2582 0.2582 0.6250
V ×4 at 0.5000 0.7767 0.5000
O ×8 at 0.0060 0.2665 0.2603
O ×8 at 0.2659 0.4936 0.0109
Volume 65.4 Å³ per formula unit, formation energy -2.807 eV/atom

### Al2H3P3O9
Space group P6_3/m (No. 176), 34 atoms in the conventional cell
Cell: a = 7.800 Å, c = 7.073 Å
Al ×4 at 0.6667 0.3333 0.4445
P ×6 at 0.0498 0.6906 0.2500
H ×6 at 0.8423 0.0183 0.2500
O ×6 at 0.5181 0.3830 0.2500
O ×12 at 0.7262 0.5590 0.5709
Volume 186.3 Å³ per formula unit, formation energy -2.352 eV/atom